Relaxed crystal structures (computed, ±0.05 eV per atom)

### Sr2Ir
Space group Fm-3m (No. 225), 12 atoms in the conventional cell
Cell: a = 7.201 Å
Sr ×8 at 0.2500 0.2500 0.7500; neighbours 4 Ir at 3.12 Å, 6 Sr at 3.60 Å
Ir ×4 at 0.0000 0.0000 0.0000; neighbours 8 Sr at 3.12 Å
Volume 93.3 Å³ per formula unit, formation energy 0.17 eV per formula unit
Same arrangement of atoms: Rh2As, AuIn2, IrSn2, PtIn2

---

### Ta3Ir
Space group Fm-3m (No. 225), 16 atoms in the conventional cell
Cell: a = 6.426 Å
Ta ×8 at 0.7500 0.2500 0.2500; neighbours 4 Ir at 2.78 Å, 10 Ta at 2.78–3.21 Å
Ta ×4 at 0.0000 0.0000 0.0000; neighbours 8 Ta at 2.78 Å, 6 Ir at 3.21 Å
Ir ×4 at 0.0000 0.0000 0.5000; neighbours 14 Ta at 2.78–3.21 Å
Volume 66.4 Å³ per formula unit, formation energy -1.39 eV per formula unit
Same arrangement of atoms: Pd3Sb, Na3Ce, Yb3Ce, Na3Os

---

### TaIr
Space group Pmma (No. 51), 12 atoms in the conventional cell
Cell: a = 13.734 Å, b = 2.848 Å, c = 4.811 Å
Ta ×2 at 0.7500 0.5000 0.4466; neighbours 8 Ir at 2.75–2.84 Å, 10 Ta at 2.85–4.06 Å
Ta ×4 at 0.9148 0.5000 0.8234; neighbours 8 Ir at 2.75–2.80 Å, 10 Ta at 2.85–4.06 Å
Ir ×2 at 0.7500 0.0000 0.9568; neighbours 8 Ta at 2.75–2.84 Å, 4 Ir at 2.85–2.90 Å
Ir ×4 at 0.9177 0.0000 0.3224; neighbours 8 Ta at 2.77–2.80 Å, 4 Ir at 2.83–2.90 Å
Volume 31.4 Å³ per formula unit, formation energy -1.22 eV per formula unit

---

### TaIrTe4
Space group Pmn2_1 (No. 31), 24 atoms in the conventional cell
Cell: a = 3.772 Å, b = 12.416 Å, c = 13.238 Å
Ta ×2 at 0.5000 0.0547 0.0046; neighbours 7 Te at 2.65–3.81 Å, 2 Ir at 3.04 Å, 2 Ta at 3.77 Å
Ta ×2 at 0.5000 0.2701 0.4909; neighbours 6 Te at 2.65–2.88 Å, 2 Ir at 3.06 Å, 2 Ta at 3.77 Å
Te ×2 at 0.0000 0.1070 0.1481; neighbours 1 Ir at 2.69 Å, 2 Ta at 2.75 Å
Te ×2 at 0.0000 0.1511 0.6074; neighbours 3 Ta at 2.85–2.89 Å
Te ×2 at 0.0000 0.3224 0.3474; neighbours 1 Ir at 2.68 Å, 2 Ta at 2.75 Å
Te ×2 at 0.0000 0.4363 0.8958; neighbours 3 Ir at 2.65–2.68 Å
Te ×2 at 0.5000 0.0645 0.3896; neighbours 3 Ta at 2.84–2.88 Å
Te ×2 at 0.5000 0.1941 0.8533; neighbours 1 Ta at 2.65 Å, 2 Ir at 2.71 Å
Te ×2 at 0.5000 0.3457 0.0954; neighbours 3 Ir at 2.64–2.68 Å, 1 Ta at 3.81 Å
Te ×2 at 0.5000 0.4139 0.6386; neighbours 1 Ta at 2.65 Å, 2 Ir at 2.70 Å
Ir ×2 at 0.5000 0.5359 0.0003; neighbours 6 Te at 2.65–2.70 Å, 2 Ta at 3.06 Å
Ir ×2 at 0.5000 0.7543 0.4916; neighbours 6 Te at 2.64–2.71 Å, 2 Ta at 3.04 Å
Volume 155.0 Å³ per formula unit, formation energy -2.59 eV per formula unit